# Crystal structures (computed, machine-learned potential, ±0.03 eV/atom)

### NaSr3TaO6
Space group R-3c (No. 167), 66 atoms in the conventional cell
Cell: a = 9.743 Å, c = 11.552 Å
Na ×6 at 0.0000 0.0000 0.2500
Sr ×18 at 0.0183 0.6850 0.5833
Ta ×6 at 0.0000 0.0000 0.5000
O ×36 at 0.8206 0.9743 0.4007
Volume 158.3 Å³ per formula unit, formation energy -3.106 eV/atom

### Co3Nd4FeAs4O4
Space group Pmm2 (No. 25), 16 atoms in the conventional cell
Cell: a = 3.943 Å, b = 7.886 Å, c = 8.321 Å
Nd ×2 at 0.5000 0.2501 0.8568
Nd ×1 at 0.0000 0.0000 0.1427
Nd ×1 at 0.0000 0.5000 0.1438
Fe ×1 at 0.5000 0.0000 0.4984
Co ×1 at 0.5000 0.5000 0.5013
Co ×2 at 0.0000 0.2507 0.5000
As ×2 at 0.5000 0.2498 0.3475
As ×1 at 0.0000 0.0000 0.6533
As ×1 at 0.0000 0.5000 0.6517
O ×1 at 0.5000 0.0000 0.9997
O ×1 at 0.5000 0.5000 0.0002
O ×2 at 0.0000 0.2502 0.0001
Volume 258.7 Å³ per formula unit, formation energy -2.010 eV/atom

* * *

# Crystal structures (±0.03 eV per atom)

### Ge2N2O
Space group C2/m (No. 12), 20 atoms in the conventional cell
Cell: a = 12.167 Å, b = 3.009 Å, c = 5.689 Å, β = 103.84 °
Ge ×4 at 0.0847 0.0000 0.7921; neighbours 3 N at 1.80–1.86 Å, 1 O at 1.81 Å
Ge ×4 at 0.1573 0.5000 0.3360; neighbours 4 N at 1.87–1.99 Å, 2 O at 2.01 Å
N ×4 at 0.0013 0.5000 0.7517; neighbours 3 Ge at 1.80–1.87 Å
N ×4 at 0.1760 0.0000 0.5724; neighbours 4 Ge at 1.86–1.99 Å
O ×4 at 0.1646 0.0000 0.1053; neighbours 3 Ge at 1.81–2.01 Å
Volume 50.6 Å³ per formula unit, formation energy -3.06 eV per formula unit

---

### Na5Ca2Hf2P5SO24
Space group P1 (No. 1), 117 atoms in the conventional cell
Cell: a = 8.996 Å, b = 9.020 Å, c = 22.144 Å, α = 90.09 °, β = 90.39 °, γ = 119.82 °
Na: neighbours 6 to 9 O at 2.22–3.01 Å
Ca: neighbours 6 to 7 O at 2.17–2.72 Å
Hf: neighbours 6 O at 1.97–2.22 Å
P: neighbours 4 O at 1.49–1.59 Å
S: neighbours 4 O at 1.44–1.51 Å
O: neighbours 0 to 1 S at 1.44–1.51 Å, 0 to 1 Ca at 2.17–2.72 Å, 0 to 3 Na at 2.22–3.01 Å, 0 to 1 P at 1.49–1.59 Å, 0 to 1 Hf at 1.97–2.22 Å
Volume 519.7 Å³ per formula unit, formation energy -110.05 eV per formula unit